# Crystal structure (computed, ±0.03 eV per atom)

GaV4S8
Space group F-43m (No. 216), 52 atoms in the conventional cell
Cell: a = 9.599 Å
V ×16 at 0.3951 0.8951 0.8951; neighbours 6 S at 2.28–2.52 Å, 3 V at 2.85 Å
Ga ×4 at 0.0000 0.0000 0.0000; neighbours 4 S at 2.27 Å
S ×16 at 0.1363 0.6363 0.6363; neighbours 1 Ga at 2.27 Å, 3 V at 2.52 Å
S ×16 at 0.6299 0.1299 0.1299; neighbours 3 V at 2.28 Å
Volume 221.1 Å³ per formula unit, formation energy -14.12 eV per formula unit